# Crystal structures (computed, ±5 kJ/mol per atom)

Li7V3P8O29
Space group P1 (No. 1), 94 atoms in the conventional cell
Cell: a = 9.646 Å, b = 9.649 Å, c = 13.685 Å, α = 89.69 °, β = 89.77 °, γ = 60.10 °
Li: neighbours 4 to 5 O at 1.83–2.43 Å
V: neighbours 6 O at 1.75–2.07 Å
P: neighbours 4 O at 1.48–1.62 Å
O: neighbours 1 to 2 P at 1.48–1.62 Å, 0 to 2 Li at 1.83–2.43 Å, 0 to 1 V at 1.75–2.07 Å
Volume 552.1 Å³ per formula unit, formation energy -11690 kJ/mol

---

BaH4O6
Space group P1 (No. 1), 22 atoms in the conventional cell
Cell: a = 5.303 Å, b = 5.547 Å, c = 8.861 Å, α = 96.94 °, β = 100.63 °, γ = 114.15 °
Ba ×1; neighbours 12 O at 2.68–3.25 Å
Ba ×1; neighbours 13 O at 2.70–3.60 Å
H ×1; neighbours 1 O at 0.99 Å
H ×1; neighbours 1 O at 0.97 Å
H ×1; neighbours 1 O at 0.98 Å
H ×1; neighbours 1 O at 0.98 Å
H ×1; neighbours 1 O at 1.00 Å
H ×1; neighbours 1 O at 0.97 Å
H ×1; neighbours 1 O at 0.97 Å
H ×1; neighbours 1 O at 1.01 Å
O ×1; neighbours 1 O at 1.33 Å, 2 Ba at 2.72–2.93 Å
O ×1; neighbours 1 O at 1.48 Å, 2 Ba at 2.69–2.82 Å
O ×1; neighbours 1 O at 1.34 Å, 2 Ba at 2.72–3.19 Å
O ×1; neighbours 1 H at 0.99 Å, 1 O at 1.46 Å, 3 Ba at 2.83–3.60 Å
O ×1; neighbours 1 O at 1.33 Å, 2 Ba at 2.68–2.97 Å
O ×1; neighbours 1 H at 0.98 Å, 1 O at 1.48 Å, 2 Ba at 2.85–3.07 Å
O ×1; neighbours 1 O at 1.34 Å, 2 Ba at 2.70–2.80 Å
O ×1; neighbours 1 H at 1.00 Å, 1 O at 1.46 Å, 2 Ba at 2.94–3.04 Å
O ×1; neighbours 2 H at 0.97 Å, 1 Ba at 2.79 Å
O ×1; neighbours 1 H at 1.01 Å, 1 O at 1.49 Å, 3 Ba at 2.82–3.25 Å
O ×1; neighbours 2 H at 0.97 Å, 2 Ba at 2.99–3.10 Å
O ×1; neighbours 1 O at 1.49 Å, 2 Ba at 2.72 Å
Volume 114.0 Å³ per formula unit, formation energy -1156 kJ/mol

---

Mg2Cd
Space group P-6m2 (No. 187), 6 atoms in the conventional cell
Cell: a = 3.193 Å, c = 14.800 Å
Mg ×1; neighbours 12 Mg at 3.17–3.19 Å
Mg ×2; neighbours 3 Cd at 3.03 Å, 9 Mg at 3.17–3.19 Å
Mg ×1; neighbours 6 Cd at 3.04 Å, 6 Mg at 3.19 Å
Cd ×2; neighbours 6 Mg at 3.03 Å, 6 Cd at 3.19 Å
Volume 65.3 Å³ per formula unit, formation energy -8 kJ/mol

* * *

# Crystal structures (±0.03 eV per atom)

### CaSiO3
Space group Imma (No. 74), 20 atoms in the conventional cell
Cell: a = 5.032 Å, b = 7.096 Å, c = 5.044 Å
Ca ×4 at 0.5000 0.7500 0.5005; neighbours 12 O at 2.38–2.67 Å
Si ×4 at 0.0000 0.0000 0.5000; neighbours 6 O at 1.78 Å
O ×4 at 0.5000 0.7500 0.0289; neighbours 2 Si at 1.78 Å, 4 Ca at 2.38–2.67 Å
O ×8 at 0.2500 0.0147 0.2500; neighbours 2 Si at 1.78 Å, 4 Ca at 2.44–2.59 Å
Volume 45.0 Å³ per formula unit, formation energy -16.10 eV per formula unit

### Li2NiMn2P3O12
Space group C2 (No. 5), 80 atoms in the conventional cell
Cell: a = 14.268 Å, b = 8.729 Å, c = 8.178 Å, β = 120.20 °
Li ×2 at 0.0000 0.3658 0.0000; neighbours 4 O at 1.94–2.06 Å
Li ×2 at 0.0000 0.6612 0.5000; neighbours 4 O at 1.98–2.12 Å
Li ×4 at 0.3104 0.5412 0.0994; neighbours 4 O at 2.04–2.44 Å
Mn ×4 at 0.8982 0.2512 0.6068; neighbours 6 O at 1.85–2.14 Å
Mn ×4 at 0.9057 0.7445 0.0991; neighbours 6 O at 2.04–2.30 Å
Ni ×4 at 0.2490 0.7494 0.7446; neighbours 6 O at 1.99–2.17 Å
P ×4 at 0.8460 0.5948 0.6720; neighbours 4 O at 1.51–1.57 Å
P ×2 at 0.0000 0.0641 0.0000; neighbours 4 O at 1.51–1.57 Å
P ×2 at 0.0000 0.9617 0.5000; neighbours 4 O at 1.51–1.55 Å
P ×4 at 0.8523 0.3959 0.1886; neighbours 4 O at 1.51–1.56 Å
O ×4 at 0.1435 0.3164 0.6432; neighbours 1 P at 1.51 Å, 1 Mn at 1.91 Å
O ×4 at 0.0455 0.0631 0.4063; neighbours 1 P at 1.51 Å, 1 Mn at 1.85 Å
O ×4 at 0.8316 0.4160 0.6662; neighbours 1 P at 1.57 Å, 1 Mn at 1.92 Å, 1 Ni at 2.16 Å
O ×4 at 0.9581 0.3693 0.1923; neighbours 1 P at 1.51 Å, 1 Li at 1.94 Å, 1 Mn at 2.14 Å
O ×4 at 0.9534 0.6424 0.6900; neighbours 1 P at 1.52 Å, 1 Li at 1.98 Å, 1 Mn at 2.08 Å
O ×4 at 0.7571 0.6584 0.4834; neighbours 1 P at 1.53 Å, 1 Ni at 1.99 Å, 1 Mn at 2.11 Å
O ×4 at 0.0859 0.1763 0.1502; neighbours 1 P at 1.57 Å, 1 Mn at 1.99 Å, 1 Li at 2.06 Å, 1 Ni at 2.16 Å
O ×4 at 0.0920 0.8567 0.6449; neighbours 1 P at 1.55 Å, 2 Li at 2.12–2.44 Å, 1 Ni at 2.17 Å, 1 Mn at 2.30 Å
O ×4 at 0.1636 0.6406 0.1586; neighbours 1 P at 1.51 Å, 1 Mn at 2.04 Å
O ×4 at 0.5658 0.4700 0.9392; neighbours 1 P at 1.51 Å, 1 Li at 2.04 Å, 1 Mn at 2.06 Å
O ×4 at 0.8249 0.5683 0.1872; neighbours 1 P at 1.55 Å, 1 Ni at 2.12 Å, 1 Li at 2.17 Å, 1 Mn at 2.25 Å
O ×4 at 0.7619 0.3310 0.9954; neighbours 1 P at 1.56 Å, 1 Li at 2.06 Å, 1 Ni at 2.09 Å, 1 Mn at 2.24 Å
Volume 220.1 Å³ per formula unit, formation energy -46.86 eV per formula unit

### RbGaBr4
Space group Pnma (No. 62), 24 atoms in the conventional cell
Cell: a = 11.254 Å, b = 7.414 Å, c = 9.970 Å
Rb ×4 at 0.6909 0.7500 0.7042; neighbours 10 Br at 3.46–4.41 Å
Ga ×4 at 0.5648 0.7500 0.1883; neighbours 4 Br at 2.32 Å
Br ×4 at 0.8926 0.7500 0.4389; neighbours 1 Ga at 2.32 Å, 1 Rb at 3.49 Å
Br ×4 at 0.7373 0.7500 0.0608; neighbours 1 Ga at 2.32 Å, 3 Rb at 3.59–4.05 Å
Br ×8 at 0.5681 0.4985 0.3284; neighbours 1 Ga at 2.33 Å, 3 Rb at 3.46–4.41 Å
Volume 208.0 Å³ per formula unit, formation energy -8.46 eV per formula unit